Crystal structures (computed, ±0.04 eV per atom)

RbNaCaThSi8O20
Space group P-42c (No. 112), 64 atoms in the conventional cell
Cell: a = 7.566 Å, c = 14.632 Å
Rb ×2 at 0.0000 0.0000 0.5000
Na ×2 at 0.5000 0.0000 0.2500
Ca ×2 at 0.0000 0.5000 0.2500
Th ×2 at 0.0000 0.0000 0.2500
Si ×8 at 0.3357 0.2587 0.3907
Si ×8 at 0.7356 0.3389 0.3898
O ×8 at 0.2541 0.4512 0.3617
O ×8 at 0.5437 0.2604 0.3622
O ×8 at 0.3189 0.2422 0.5009
O ×8 at 0.2401 0.1006 0.3413
O ×8 at 0.8941 0.2536 0.3347
Volume 418.8 Å³ per formula unit, formation energy -104.35 eV per formula unit

NaCa3RuO6
Space group R-3c (No. 167), 66 atoms in the conventional cell
Cell: a = 9.185 Å, c = 11.115 Å
Na ×6 at 0.0000 0.0000 0.2500
Ca ×18 at 0.6897 0.6667 0.4167
Ru ×6 at 0.0000 0.0000 0.5000
O ×36 at 0.8115 0.9691 0.4001
Volume 135.4 Å³ per formula unit, formation energy -26.76 eV per formula unit